# Relaxed crystal structures (calculated, ±1.2 kcal/mol per atom)

MgCoP2O7
Space group C2 (No. 5), 22 atoms in the conventional cell
Cell: a = 6.454 Å, b = 8.269 Å, c = 4.482 Å, β = 103.27 °
Mg ×2 at 0.0000 0.9010 0.0000; neighbours 6 O at 2.03–2.19 Å
Co ×2 at 0.5000 0.0234 0.0000; neighbours 6 O at 2.06–2.28 Å
P ×4 at 0.7808 0.2152 0.5926; neighbours 4 O at 1.51–1.57 Å
O ×2 at 0.5000 0.7267 0.5000; neighbours 2 P at 1.57 Å
O ×4 at 0.6203 0.2137 0.2867; neighbours 1 P at 1.52 Å, 1 Mg at 2.05 Å, 1 Co at 2.07 Å
O ×4 at 0.2667 0.8665 0.7801; neighbours 1 P at 1.52 Å, 1 Co at 2.06 Å, 1 Mg at 2.19 Å
O ×4 at 0.7205 0.5618 0.2230; neighbours 1 P at 1.51 Å, 1 Mg at 2.03 Å, 1 Co at 2.28 Å
Volume 116.4 Å³ per formula unit, formation energy -644 kcal/mol

---

VOF2
Space group P3_1 (No. 144), 24 atoms in the conventional cell
Cell: a = 5.092 Å, c = 13.202 Å
V ×3 at 0.6888 0.9960 0.4914; neighbours 2 O at 1.61–2.00 Å, 4 F at 1.93–2.06 Å
V ×3 at 0.6367 0.0024 0.9898; neighbours 2 O at 1.62–2.19 Å, 4 F at 1.90–1.93 Å
O ×3 at 0.3468 0.9309 0.9202; neighbours 2 V at 1.62–2.00 Å
O ×3 at 0.0712 0.9730 0.7520; neighbours 2 V at 1.61–2.19 Å
F ×3 at 0.6598 0.3796 0.7522; neighbours 2 V at 1.93 Å
F ×3 at 0.2646 0.5747 0.7561; neighbours 2 V at 1.93 Å
F ×3 at 0.3997 0.0606 0.5837; neighbours 2 V at 1.90–2.06 Å
F ×3 at 0.2697 0.0084 0.2546; neighbours 2 V at 1.93 Å
Volume 49.4 Å³ per formula unit, formation energy -264 kcal/mol

---

TiPdGe
Space group Pnma (No. 62), 12 atoms in the conventional cell
Cell: a = 6.370 Å, b = 3.838 Å, c = 7.505 Å
Ti ×4 at 0.9665 0.7500 0.3175; neighbours 5 Ge at 2.65–2.79 Å, 6 Pd at 2.93–3.08 Å, 6 Ti at 3.34–3.84 Å
Ge ×4 at 0.2540 0.7500 0.8756; neighbours 4 Pd at 2.45–2.58 Å, 5 Ti at 2.65–2.79 Å
Pd ×4 at 0.6442 0.2500 0.4389; neighbours 4 Ge at 2.45–2.58 Å, 2 Pd at 2.81 Å, 6 Ti at 2.93–3.08 Å
Volume 45.9 Å³ per formula unit, formation energy -54 kcal/mol

---

SrH2SiF6
Space group P2_1/c (No. 14), 40 atoms in the conventional cell
Cell: a = 5.535 Å, b = 9.757 Å, c = 10.406 Å, β = 109.46 °
Sr ×4 at 0.2694 0.7568 0.4323; neighbours 6 F at 2.38–2.54 Å, 1 H at 2.69 Å
Si ×4 at 0.3518 0.4865 0.2441; neighbours 6 F at 1.68–1.69 Å
H ×4 at 0.0449 0.2767 0.4208; neighbours 1 Sr at 2.69 Å
H ×4 at 0.0468 0.3527 0.4279
F ×4 at 0.8712 0.0422 0.1892; neighbours 1 Si at 1.69 Å, 1 Sr at 2.44 Å
F ×4 at 0.5708 0.4345 0.1744; neighbours 1 Si at 1.68 Å, 1 Sr at 2.38 Å
F ×4 at 0.1516 0.3607 0.1632; neighbours 1 Si at 1.68 Å, 1 Sr at 2.43 Å
F ×4 at 0.7727 0.0900 0.3919; neighbours 1 Si at 1.69 Å, 1 Sr at 2.43 Å
F ×4 at 0.4831 0.3811 0.3773; neighbours 1 Si at 1.68 Å, 1 Sr at 2.41 Å
F ×4 at 0.4602 0.1151 0.1728; neighbours 1 Si at 1.68 Å, 1 Sr at 2.54 Å
Volume 132.5 Å³ per formula unit, formation energy -695 kcal/mol

* * *

# Relaxed crystal structure (±0.05 eV/atom)

### Pr2PdGa12
Space group P4/nbm (No. 125), 30 atoms in the conventional cell, origin choice 2
Cell: a = 6.045 Å, c = 15.427 Å
Pr ×4 at 0.7500 0.2500 0.2461; neighbours 16 Ga at 3.16–3.98 Å, 1 Pd at 3.80 Å, 4 Pr at 4.27 Å
Ga ×4 at 0.2500 0.2500 0.1858; neighbours 5 Ga at 2.42–2.61 Å, 4 Pr at 3.16 Å
Ga ×4 at 0.2500 0.2500 0.3430; neighbours 5 Ga at 2.42–2.60 Å, 4 Pr at 3.37 Å
Ga ×8 at 0.5004 0.0004 0.9114; neighbours 2 Pd at 2.53 Å, 7 Ga at 2.61–3.02 Å, 2 Pr at 3.23 Å
Ga ×8 at 0.5767 0.0767 0.4295; neighbours 6 Ga at 2.54–3.02 Å, 2 Pr at 3.19–3.98 Å
Pd ×2 at 0.7500 0.2500 0.0000; neighbours 8 Ga at 2.53 Å, 2 Pr at 3.80 Å
Volume 281.8 Å³ per formula unit, formation energy -0.526 eV/atom
Same arrangement of atoms: Ce2CuGa12, Sm2PdGa12, Ce2PdGa12, Nd2NiGa12